# Mixtures of solids and their lowest-energy products at 0 K (computed, machine-learned potential)

CsCl + Pr: no products of lower energy found

Ta2O5 + OsO2: no products of lower energy found

---

MgTe + Ba = Mg + BaTe
Formation energies (eV): MgTe -2.15; Ba 0.00; Mg 0.00; BaTe -4.20.
ΔE = 1×(0.00) + 1×(-4.20) − 1×(-2.15) − 1×(0.00) = -2.05 ± 0.12 eV

2 AgBr + Mn = 2 Ag + MnBr2
Formation energies (eV): AgBr -0.974; Mn 0.000; Ag 0.000; MnBr2 -3.971.
ΔE = 2×(0.000) + 1×(-3.971) − 2×(-0.974) − 1×(0.000) ≈ -2.02 ± 0.1 eV

BiI3 + RhI3: no products of lower energy found

---

Ta2O5 + Pb: no products of lower energy found
PdSe2 + MoSe2: no products of lower energy found
3 GeI4 + 4 Er -> 3 Ge + 4 ErI3   -19.12 ± 0.4 eV
4 PaCl5 + Hf -> HfCl4 + 4 PaCl4   -5.53 ± 0.5 eV
B2S3 + 3 Cs2S -> 2 Cs3BS3   -3.79 ± 0.3 eV
SbCl3 + RhCl3: no products of lower energy found
AgBr + TlBr: no products of lower energy found
3 PuTe2 + 4 Gd -> Pu + 4 GdTe + 2 PuTe   -6.82 ± 0.5 eV